Relaxed crystal structures (computed, ±6 kJ/mol per atom)

### H2S
Space group Imm2 (No. 44), 6 atoms in the conventional cell
Cell: a = 4.496 Å, b = 5.126 Å, c = 4.030 Å
H ×4 at 0.5000 0.8099 0.0896
S ×2 at 0.0000 0.5000 0.8191
Volume 46.4 Å³ per formula unit, formation energy -51 kJ/mol

### NbAs2
Space group C2/m (No. 12), 12 atoms in the conventional cell
Cell: a = 9.338 Å, b = 3.371 Å, c = 7.788 Å, β = 119.43 °
Nb ×4 at 0.8427 0.0000 0.3038
As ×4 at 0.6395 0.5000 0.0278
As ×4 at 0.4056 0.0000 0.6082
Volume 53.4 Å³ per formula unit, formation energy -188 kJ/mol

### MgEr4Co
Space group F-43m (No. 216), 96 atoms in the conventional cell
Cell: a = 13.380 Å
Er ×16 at 0.0944 0.0944 0.0944
Er ×24 at 0.9370 0.7500 0.7500
Er ×24 at 0.3119 0.0000 0.0000
Mg ×16 at 0.3296 0.3296 0.3296
Co ×16 at 0.8900 0.8900 0.8900
Volume 149.7 Å³ per formula unit, formation energy -85 kJ/mol
Same arrangement of atoms: MgHo4Co, MgY4Rh, Ho4RhCd, MgPr4Ir

### UOs2Zn20
Space group Fd-3m (No. 227), 184 atoms in the conventional cell, origin choice 2
Cell: a = 14.198 Å
U ×8 at 0.3750 0.3750 0.8750
Zn ×16 at 0.5000 0.2500 0.7500
Zn ×48 at 0.3750 0.3750 0.2386
Zn ×96 at 0.1752 0.3095 0.8095
Os ×16 at 0.0000 0.2500 0.7500
Volume 357.8 Å³ per formula unit, formation energy -276 kJ/mol
Same arrangement of atoms: URh2Zn20, CeNi2Cd20, CePd2Cd20, SmPd2Cd20